# Relaxed crystal structures (computed, from a machine-learned potential, ±0.03 eV/atom)

Li2MnF4
Space group I4/mmm (No. 139), 14 atoms in the conventional cell
Cell: a = 4.095 Å, c = 8.861 Å
Li ×4 at 0.0000 0.5000 0.7500; neighbours 6 F at 2.05–2.22 Å
Mn ×2 at 0.5000 0.5000 0.5000; neighbours 6 F at 2.05–2.10 Å
F ×4 at 0.0000 0.0000 0.7628; neighbours 4 Li at 2.05 Å, 1 Mn at 2.10 Å
F ×4 at 0.5000 0.0000 0.0000; neighbours 2 Mn at 2.05 Å, 2 Li at 2.22 Å
Volume 74.3 Å³ per formula unit, formation energy -3.028 eV/atom

Li2MnF4
Space group Pnma (No. 62), 28 atoms in the conventional cell
Cell: a = 9.155 Å, b = 5.831 Å, c = 5.160 Å
Li ×4 at 0.5000 0.5000 0.0000; neighbours 6 F at 1.85–2.23 Å
Li ×4 at 0.2826 0.2500 0.4565; neighbours 6 F at 1.93–2.07 Å
Mn ×4 at 0.3408 0.7500 0.4636; neighbours 6 F at 2.01–2.24 Å
F ×4 at 0.4481 0.2500 0.6871; neighbours 3 Li at 1.93–2.23 Å, 1 Mn at 2.08 Å
F ×4 at 0.4291 0.7500 0.8202; neighbours 3 Li at 1.85–2.06 Å, 1 Mn at 2.01 Å
F ×8 at 0.3050 0.4900 0.1825; neighbours 3 Li at 2.00–2.07 Å, 2 Mn at 2.12–2.24 Å
Volume 68.9 Å³ per formula unit, formation energy -3.039 eV/atom

LiMn8F33
Space group P31c (No. 159), 84 atoms in the conventional cell
Cell: a = 8.301 Å, c = 18.198 Å
Li ×2 at 0.3333 0.6667 0.1430; neighbours 3 F at 1.86 Å
Mn ×6 at 0.0034 0.6703 0.2500; neighbours 6 F at 1.70–1.93 Å
Mn ×6 at 0.0049 0.3392 0.8749; neighbours 6 F at 1.69–1.96 Å
Mn ×2 at 0.0000 0.0000 0.9965; neighbours 6 F at 1.71–1.97 Å
Mn ×2 at 0.3333 0.6667 0.6270; neighbours 6 F at 1.70–1.97 Å
F ×6 at 0.0735 0.8722 0.0445; neighbours 1 Mn at 1.71 Å
F ×6 at 0.0824 0.8624 0.1964; neighbours 1 Mn at 1.70 Å
F ×6 at 0.1251 0.9166 0.4269; neighbours 2 Mn at 1.81–1.97 Å
F ×6 at 0.1225 0.8750 0.8099; neighbours 2 Mn at 1.86–1.93 Å
F ×6 at 0.2061 0.7875 0.3110; neighbours 2 Mn at 1.84–1.96 Å
F ×6 at 0.0873 0.5416 0.8122; neighbours 2 Mn at 1.86–1.93 Å
F ×6 at 0.1143 0.5794 0.1962; neighbours 1 Mn at 1.75 Å, 1 Li at 1.86 Å
F ×6 at 0.2079 0.7508 0.6965; neighbours 2 Mn at 1.81–1.97 Å
F ×6 at 0.2464 0.7982 0.9262; neighbours 1 Mn at 1.70 Å
F ×6 at 0.1159 0.5295 0.4260; neighbours 1 Mn at 1.69 Å
F ×6 at 0.1318 0.5387 0.5792; neighbours 1 Mn at 1.70 Å
Volume 543.0 Å³ per formula unit, formation energy -2.333 eV/atom

Li2Mn3F8
Space group P2_1/c (No. 14), 52 atoms in the conventional cell
Cell: a = 5.887 Å, b = 9.696 Å, c = 10.863 Å, β = 106.91 °
Li ×4 at 0.9279 0.9517 0.8791; neighbours 5 F at 1.83–2.24 Å
Li ×4 at 0.5327 0.4182 0.8389; neighbours 5 F at 1.85–2.13 Å
Mn ×4 at 0.9011 0.8491 0.5564; neighbours 6 F at 2.06–2.19 Å
Mn ×4 at 0.7511 0.1826 0.6453; neighbours 7 F at 2.07–2.32 Å
Mn ×4 at 0.6206 0.5803 0.6287; neighbours 6 F at 2.02–2.15 Å
F ×4 at 0.9760 0.7678 0.9152; neighbours 1 Li at 1.83 Å, 2 Mn at 2.06–2.08 Å
F ×4 at 0.9732 0.6636 0.6700; neighbours 3 Mn at 2.15–2.19 Å, 1 Li at 2.24 Å
F ×4 at 0.7960 0.9514 0.7013; neighbours 2 Li at 1.86–1.88 Å, 2 Mn at 2.10–2.32 Å
F ×4 at 0.7924 0.4494 0.9795; neighbours 1 Li at 1.85 Å, 3 Mn at 2.15–2.28 Å
F ×4 at 0.7260 0.0082 0.9755; neighbours 2 Li at 1.88–2.22 Å, 2 Mn at 2.12–2.14 Å
F ×4 at 0.7033 0.3830 0.7191; neighbours 1 Li at 1.89 Å, 2 Mn at 2.14 Å
F ×4 at 0.5414 0.7710 0.5325; neighbours 3 Mn at 2.11–2.23 Å, 1 Li at 2.13 Å
F ×4 at 0.5333 0.6237 0.7911; neighbours 2 Mn at 2.02–2.07 Å, 1 Li at 2.06 Å
Volume 148.3 Å³ per formula unit, formation energy -3.002 eV/atom